# Crystal structures (calculated, from a machine-learned potential, ±3 kJ/mol per atom)

### La3NbP2S4O24
Space group P1 (No. 1), 102 atoms in the conventional cell
Cell: a = 8.902 Å, b = 8.923 Å, c = 23.440 Å, α = 89.27 °, β = 89.62 °, γ = 60.58 °
La: neighbours 6 to 9 O at 2.27–3.35 Å
Nb: neighbours 6 O at 1.84–2.08 Å
P: neighbours 4 O at 1.49–1.64 Å
S: neighbours 4 O at 1.44–1.51 Å
O: neighbours 0 to 1 S at 1.44–1.51 Å, 0 to 2 La at 2.27–3.35 Å, 0 to 1 P at 1.49–1.64 Å, 0 to 1 Nb at 1.84–2.08 Å
Volume 540.5 Å³ per formula unit, formation energy -8141 kJ/mol

### Rb2LaNb2O7
Space group Cmcm (No. 63), 48 atoms in the conventional cell
Cell: a = 22.192 Å, b = 5.688 Å, c = 5.661 Å
Rb ×8 at 0.8082 0.7665 0.2500; neighbours 9 O at 2.80–3.37 Å
La ×4 at 0.0000 0.2406 0.7500; neighbours 12 O at 2.48–3.21 Å
Nb ×8 at 0.9062 0.2509 0.2500; neighbours 6 O at 1.84–2.11 Å
O ×4 at 0.5000 0.3054 0.7500; neighbours 2 Nb at 2.11 Å, 4 La at 2.48–3.21 Å
O ×8 at 0.8237 0.7217 0.7500; neighbours 1 Nb at 1.84 Å, 5 Rb at 2.80–2.93 Å
O ×8 at 0.9113 0.0000 0.5000; neighbours 2 Nb at 2.01 Å, 2 La at 2.78 Å, 2 Rb at 3.00 Å
O ×8 at 0.9279 0.5000 0.5000; neighbours 2 Nb at 2.06 Å, 2 La at 2.60 Å, 2 Rb at 3.37 Å
Volume 178.7 Å³ per formula unit, formation energy -3382 kJ/mol

### RbLa2Ti2NbO10
Space group P4mm (No. 99), 16 atoms in the conventional cell
Cell: a = 3.843 Å, c = 15.119 Å
Rb ×1 at 0.5000 0.5000 0.5161; neighbours 8 O at 2.99–3.23 Å
La ×1 at 0.5000 0.5000 0.8451; neighbours 12 O at 2.44–3.11 Å
La ×1 at 0.5000 0.5000 0.1314; neighbours 12 O at 2.65–2.72 Å
Ti ×1 at 0.0000 0.0000 0.9977; neighbours 6 O at 1.84–2.01 Å
Ti ×1 at 0.0000 0.0000 0.7094; neighbours 6 O at 1.68–2.52 Å
Nb ×1 at 0.0000 0.0000 0.2849; neighbours 6 O at 1.75–2.34 Å
O ×1 at 0.0000 0.0000 0.8759; neighbours 2 Ti at 1.84–2.52 Å, 4 La at 2.76 Å
O ×1 at 0.0000 0.0000 0.1303; neighbours 1 Ti at 2.01 Å, 1 Nb at 2.34 Å, 4 La at 2.72 Å
O ×1 at 0.0000 0.0000 0.5981; neighbours 1 Ti at 1.68 Å, 4 Rb at 2.99 Å
O ×1 at 0.0000 0.0000 0.4007; neighbours 1 Nb at 1.75 Å, 4 Rb at 3.23 Å
O ×2 at 0.5000 0.0000 0.0072; neighbours 2 Ti at 1.93 Å, 4 La at 2.69–3.11 Å
O ×2 at 0.5000 0.0000 0.7458; neighbours 2 Ti at 2.00 Å, 2 La at 2.44 Å
O ×2 at 0.5000 0.0000 0.2523; neighbours 2 Nb at 1.98 Å, 2 La at 2.65 Å
Volume 223.2 Å³ per formula unit, formation energy -5158 kJ/mol
Same arrangement of atoms: CsLa2Ti2NbO10, CsPr2Ti2NbO10, CsNd2Ti2NbO10

### La2Nb3S2O8
Space group Pnnm (No. 58), 60 atoms in the conventional cell
Cell: a = 9.829 Å, b = 11.768 Å, c = 7.624 Å
La ×4 at 0.7290 0.3480 0.5000; neighbours 7 O at 2.47–2.60 Å, 2 S at 2.88–3.07 Å
La ×4 at 0.2054 0.1617 0.5000; neighbours 7 O at 2.48–2.61 Å, 2 S at 3.00–3.08 Å
Nb ×8 at 0.8642 0.0829 0.7502; neighbours 6 O at 1.81–2.34 Å
Nb ×4 at 0.5000 0.0000 0.7146; neighbours 2 O at 1.97 Å, 4 S at 2.46–2.70 Å
S ×4 at 0.5184 0.1553 0.5000; neighbours 2 Nb at 2.46 Å, 2 La at 3.07 Å
S ×4 at 0.0217 0.3655 0.5000; neighbours 2 Nb at 2.70 Å, 2 La at 2.88–3.00 Å
O ×4 at 0.8671 0.0513 0.5000; neighbours 2 Nb at 1.94 Å, 1 La at 2.61 Å
O ×8 at 0.7871 0.2229 0.7490; neighbours 1 Nb at 1.81 Å, 2 La at 2.47 Å
O ×4 at 0.6504 0.5495 0.5000; neighbours 2 Nb at 1.95 Å, 1 La at 2.49 Å
O ×8 at 0.8026 0.4737 0.7645; neighbours 2 Nb at 1.97–2.09 Å, 2 La at 2.58–2.60 Å
O ×8 at 0.5555 0.3954 0.7433; neighbours 2 Nb at 1.90–2.34 Å, 2 La at 2.54–2.58 Å
Volume 220.5 Å³ per formula unit, formation energy -4310 kJ/mol